# Relaxed crystal structures (calculated, machine-learned potential, ±1.2 kcal/mol per atom)

### Dy5Pt3
Space group P6_3/mcm (No. 193), 16 atoms in the conventional cell
Cell: a = 8.386 Å, c = 6.082 Å
Dy ×4 at 0.3333 0.6667 0.0000; neighbours 6 Pt at 3.00 Å, 8 Dy at 3.04–3.54 Å
Dy ×6 at 0.7480 0.0000 0.7500; neighbours 5 Pt at 2.89–3.26 Å, 10 Dy at 3.54–3.70 Å
Pt ×6 at 0.3931 0.0000 0.7500; neighbours 9 Dy at 2.89–3.26 Å
Volume 185.2 Å³ per formula unit, formation energy −182 kcal/mol

### DyPt2
Space group Fd-3m (No. 227), 24 atoms in the conventional cell, origin choice 2
Cell: a = 7.581 Å
Dy ×8 at 0.8750 0.3750 0.8750; neighbours 12 Pt at 3.14 Å, 4 Dy at 3.28 Å
Pt ×16 at 0.5000 0.5000 0.0000; neighbours 6 Pt at 2.68 Å, 6 Dy at 3.14 Å
Volume 54.5 Å³ per formula unit, formation energy −78 kcal/mol

### DyPtSb
Space group F-43m (No. 216), 12 atoms in the conventional cell
Cell: a = 6.516 Å
Dy ×4 at 0.2500 0.7500 0.7500; neighbours 4 Pt at 2.82 Å, 6 Sb at 3.26 Å, 12 Dy at 4.61 Å
Sb ×4 at 0.2500 0.7500 0.2500; neighbours 4 Pt at 2.82 Å, 6 Dy at 3.26 Å
Pt ×4 at 0.0000 0.0000 0.0000; neighbours 4 Sb at 2.82 Å, 4 Dy at 2.82 Å
Volume 69.2 Å³ per formula unit, formation energy −90 kcal/mol

### DyPt2Si2
Space group P4/nmm (No. 129), 10 atoms in the conventional cell, origin choice 2
Cell: a = 4.133 Å, c = 9.843 Å
Dy ×2 at 0.2500 0.2500 0.2532; neighbours 8 Si at 3.14–3.19 Å, 9 Pt at 3.16–3.66 Å, 4 Dy at 4.13 Å
Si ×2 at 0.2500 0.7500 0.5000; neighbours 4 Pt at 2.40 Å, 4 Dy at 3.19 Å
Si ×2 at 0.2500 0.2500 0.8647; neighbours 5 Pt at 2.36–2.46 Å, 4 Dy at 3.14 Å
Pt ×2 at 0.2500 0.7500 0.0000; neighbours 4 Si at 2.46 Å, 4 Pt at 2.92 Å, 4 Dy at 3.24 Å
Pt ×2 at 0.2500 0.2500 0.6249; neighbours 5 Si at 2.36–2.40 Å, 5 Dy at 3.16–3.66 Å
Volume 84.1 Å³ per formula unit, formation energy −126 kcal/mol

### DyPt2Si2
Space group Fmmm (No. 69), 20 atoms in the conventional cell
Cell: a = 5.631 Å, b = 6.069 Å, c = 9.820 Å
Dy ×4 at 0.0000 0.0000 0.0000; neighbours 10 Si at 3.04–3.75 Å, 8 Pt at 3.21 Å, 4 Dy at 4.14 Å
Si ×8 at 0.0000 0.0000 0.6180; neighbours 1 Si at 2.32 Å, 4 Pt at 2.44 Å, 5 Dy at 3.04–3.75 Å
Pt ×8 at 0.7500 0.2500 0.7500; neighbours 4 Si at 2.44 Å, 4 Pt at 2.82–3.03 Å, 4 Dy at 3.21 Å
Volume 83.9 Å³ per formula unit, formation energy −119 kcal/mol

### DyPt2Si
Space group Pnma (No. 62), 16 atoms in the conventional cell
Cell: a = 7.295 Å, b = 6.894 Å, c = 5.418 Å
Dy ×4 at 0.4716 0.2500 0.8667; neighbours 5 Si at 2.91–3.73 Å, 10 Pt at 2.97–3.41 Å, 4 Dy at 3.76–3.86 Å
Si ×4 at 0.1202 0.2500 0.1351; neighbours 6 Pt at 2.46–2.59 Å, 5 Dy at 2.91–3.73 Å
Pt ×8 at 0.3204 0.0512 0.4069; neighbours 3 Si at 2.46–2.59 Å, 4 Pt at 2.74–2.98 Å, 5 Dy at 2.97–3.41 Å
Volume 68.1 Å³ per formula unit, formation energy −108 kcal/mol

### DyPtSi
Space group Pnma (No. 62), 12 atoms in the conventional cell
Cell: a = 6.942 Å, b = 4.265 Å, c = 7.373 Å
Dy ×4 at 0.5032 0.7500 0.2984; neighbours 6 Pt at 2.95–3.16 Å, 6 Si at 2.95–3.15 Å, 6 Dy at 3.54–4.26 Å
Si ×4 at 0.8136 0.2500 0.4125; neighbours 4 Pt at 2.48–2.69 Å, 6 Dy at 2.95–3.15 Å
Pt ×4 at 0.7009 0.2500 0.0850; neighbours 4 Si at 2.48–2.69 Å, 6 Dy at 2.95–3.16 Å
Volume 54.6 Å³ per formula unit, formation energy −85 kcal/mol

### DyPtSn
Space group P-62m (No. 189), 9 atoms in the conventional cell
Cell: a = 7.414 Å, c = 3.965 Å
Dy ×3 at 0.4043 0.4043 0.5000; neighbours 5 Pt at 3.00 Å, 6 Sn at 3.18–3.29 Å, 6 Dy at 3.91–3.97 Å
Sn ×3 at 0.7401 0.7401 0.0000; neighbours 4 Pt at 2.76–2.78 Å, 6 Dy at 3.18–3.29 Å, 2 Sn at 3.34 Å
Pt ×2 at 0.6667 0.3333 0.0000; neighbours 3 Sn at 2.78 Å, 6 Dy at 3.00 Å
Pt ×1 at 0.0000 0.0000 0.5000; neighbours 6 Sn at 2.76 Å, 3 Dy at 3.00 Å
Volume 62.9 Å³ per formula unit, formation energy −83 kcal/mol